# Bond lengths by coordination number (calculated, machine-learned potential)

bond      neighbours  average length, median (Å)  average length, middle 80% (Å)  crystals  example
Th(IV)–O  6           2.31                        2.28–2.34                       6         BaThO3
U(IV)–O   6           2.24                        2.22–2.28                       13        Na2UO3
Pu(IV)–O  6           2.21                        2.17–2.23                       4         BaPuO3

# Reaction energies between solids at 0 K

9 ThO2 + CeO2 → CeTh9O20
Formation energies (eV): ThO2 -12.79; CeO2 -11.44; CeTh9O20 -126.37.
ΔE = 1×(-126.37) − 9×(-12.79) − 1×(-11.44) = 0.18 ± 0.5 eV

9 Li2O + 5 Fe2O3 → 2 Li9Fe5O12
Formation energies (eV): Li2O -6.229; Fe2O3 -8.605; Li9Fe5O12 -50.158.
ΔE = 2×(-50.158) − 9×(-6.229) − 5×(-8.605) ≈ -1.23 ± 0.7 eV

LaI3 + 3 BaI2 → Ba3LaI9
Formation energies (eV): LaI3 -6.9782; BaI2 -6.3245; Ba3LaI9 -25.6175.
ΔE = 1×(-25.6175) − 1×(-6.9782) − 3×(-6.3245) ≈ 0.33 ± 0.09 eV